## CeAuAl polymorphs (calculated, ±0.5 kcal/mol)

1) Pnma, 65.9 Å³ per formula unit, relative energy 0.0 kcal/mol; a = 7.526 Å, b = 4.568 Å, c = 7.668 Å
   Ce (0.009, 0.250, 0.308): 6 Au at 3.09–3.46 Å, 6 Al at 3.17–3.43 Å, 6 Ce at 3.72–4.57 Å
   Al (0.170, 0.250, 0.919): 4 Au at 2.66–2.78 Å, 6 Ce at 3.17–3.43 Å
   Au (0.300, 0.250, 0.594): 4 Al at 2.66–2.78 Å, 6 Ce at 3.09–3.46 Å
2) P6_3/mmc, 68.3 Å³ per formula unit, relative energy 3.7 kcal/mol; a = 4.558 Å, c = 7.593 Å
   Ce (0.000, 0.000, 0.500): 6 Au at 3.24 Å, 6 Al at 3.24 Å, 8 Ce at 3.80–4.56 Å
   Al (0.333, 0.667, 0.750): 3 Au at 2.63 Å, 6 Ce at 3.24 Å
   Au (0.333, 0.667, 0.250): 3 Al at 2.63 Å, 6 Ce at 3.24 Å


## CeAuSb polymorphs

1) P6_3/mmc, 76.2 Å³ per formula unit, relative energy 0.0 kcal/mol
   Ce: 6 Sb at 3.24 Å, 6 Au at 3.75 Å, 8 Ce at 4.15–4.60 Å
   Ce: 6 Au at 3.06 Å, 6 Sb at 3.51 Å, 8 Ce at 4.15–4.60 Å
   Sb: 3 Au at 2.77 Å, 6 Ce at 3.24–3.51 Å
   Au: 3 Sb at 2.77 Å, 1 Au at 3.02 Å, 6 Ce at 3.06–3.75 Å

2) P6_3/mmc, 75.7 Å³ per formula unit, relative energy 5.5 kcal/mol
   Ce: 6 Sb at 3.37 Å, 6 Au at 3.37 Å, 8 Ce at 4.20–4.56 Å
   Sb: 3 Au at 2.63 Å, 6 Ce at 3.37 Å
   Au: 3 Sb at 2.63 Å, 6 Ce at 3.37 Å


## CeB2C2 polymorphs (±0.8 kcal/mol)

1) P4_2/mmc, 55.7 Å³ per formula unit, relative energy 16.8 kcal/mol; a = 3.811 Å, c = 7.667 Å
   Ce (0.500, 0.500, 0.750): 8 C at 2.79 Å, 8 B at 2.83 Å, 6 Ce at 3.81–3.83 Å
   B (0.716, 0.000, 0.000): 2 C at 1.61 Å, 1 B at 1.65 Å, 4 Ce at 2.83 Å
   C (0.000, 0.687, 0.000): 1 C at 1.42 Å, 2 B at 1.61 Å, 4 Ce at 2.79 Å
2) P4/mbm, 55.2 Å³ per formula unit, relative energy 0.0 kcal/mol; a = 5.370 Å, c = 3.831 Å
   Ce (0.500, 0.500, 0.000): 8 C at 2.78 Å, 8 B at 2.83 Å, 6 Ce at 3.80–3.83 Å
   B (0.638, 0.138, 0.500): 3 C at 1.53–1.61 Å, 4 Ce at 2.83 Å
   C (0.661, 0.839, 0.500): 3 B at 1.53–1.61 Å, 4 Ce at 2.78 Å


## CeB3O6 polymorphs (±7 meV/atom)

1) P2_1/c, 88.5 Å³ per formula unit, energy above the lowest 2 meV/atom; a = 4.208 Å, b = 11.664 Å, c = 7.213 Å, β = 91.4 °
   Ce: 12 O at 2.43–3.33 Å
   B: 4 O at 1.44–1.53 Å
   O: 1 to 3 B at 1.44–1.53 Å, 1 to 3 Ce at 2.43–3.33 Å

2) Pca2_1, 86.8 Å³ per formula unit, energy above the lowest 0 meV/atom; a = 18.341 Å, b = 4.436 Å, c = 4.268 Å
   Ce: 15 O at 2.37–3.31 Å
   B: 4 O at 1.42–1.56 Å
   O: 1 to 3 B at 1.42–1.56 Å, 2 to 3 Ce at 2.37–3.31 Å

3) C2/c, 102.0 Å³ per formula unit, energy above the lowest 16 meV/atom; a = 9.818 Å, b = 8.085 Å, c = 6.411 Å, β = 126.7 °
   Ce: 10 O at 2.39–2.77 Å
   B: 3 to 4 O at 1.33–1.48 Å
   O: 1 to 2 B at 1.33–1.48 Å, 1 to 2 Ce at 2.39–2.77 Å


## CeCo4Al polymorphs (±0.9 kcal/mol)

1) Cmmm, 86.5 Å³ per formula unit, energy above the lowest 0.0 kcal/mol; a = 4.968 Å, b = 8.569 Å, c = 4.064 Å
   Ce (0.000, 0.000, 0.500): 14 Co at 2.70–3.20 Å, 4 Al at 3.21 Å, 8 Ce at 4.06–4.97 Å
   Al (0.500, 0.000, 0.000): 8 Co at 2.48–2.58 Å, 4 Ce at 3.21 Å
   Co (0.500, 0.815, 0.500): 7 Co at 2.45–3.18 Å, 2 Al at 2.58 Å, 3 Ce at 2.70–2.95 Å
   Co (0.750, 0.250, 0.000): 6 Co at 2.45–2.48 Å, 2 Al at 2.48 Å, 4 Ce at 3.20 Å
2) P-6m2, 87.4 Å³ per formula unit, energy above the lowest 4.3 kcal/mol; a = 5.090 Å, c = 3.896 Å
   Ce (0.333, 0.667, 0.000): 15 Co at 2.94–3.21 Å, 3 Al at 2.94 Å, 8 Ce at 3.90–5.09 Å
   Al (0.667, 0.333, 0.000): 9 Co at 2.46–2.94 Å, 3 Ce at 2.94 Å
   Co (0.000, 0.000, 0.000): 6 Co at 2.42 Å, 3 Ce at 2.94 Å, 3 Al at 2.94 Å
   Co (0.327, 0.164, 0.500): 6 Co at 2.42–2.59 Å, 2 Al at 2.46 Å, 4 Ce at 3.21 Å


## CeCoSi3 polymorphs (±0.8 kcal/mol)

1) I4mm, 80.9 Å³ per formula unit, relative energy 0.0 kcal/mol
   Ce: 12 Si at 3.01–3.21 Å, 5 Co at 3.27 Å, 4 Ce at 4.12 Å
   Co: 5 Si at 2.25–2.27 Å, 5 Ce at 3.27 Å
   Si: 1 Co at 2.25 Å, 4 Si at 2.59 Å, 4 Ce at 3.01 Å
   Si: 2 Co at 2.27 Å, 2 Si at 2.59 Å, 4 Ce at 3.10–3.21 Å

2) Cm, 81.2 Å³ per formula unit, relative energy 14.7 kcal/mol
   Ce: 4 Co at 2.90–3.53 Å, 14 Si at 2.94–3.73 Å, 4 Ce at 3.96–4.16 Å
   Co: 6 Si at 2.37–2.43 Å, 4 Ce at 2.90–3.53 Å
   Si: 2 Co at 2.37–2.43 Å, 3 Si at 2.43–2.56 Å, 5 Ce at 3.07–3.65 Å
   Si: 3 Si at 2.34–2.56 Å, 2 Co at 2.41 Å, 5 Ce at 3.01–3.73 Å
   Si: 4 Si at 2.34–2.44 Å, 2 Co at 2.39 Å, 4 Ce at 2.94–3.67 Å